Relaxed crystal structures (computed, ±0.07 eV/atom)

### Zr10Ir3Pt3
Space group P-62m (No. 189), 16 atoms in the conventional cell
Cell: a = 8.114 Å, c = 5.402 Å
Zr ×4 at 0.3333 0.6667 0.2471; neighbours 8 Zr at 2.67–3.41 Å, 3 Ir at 2.83 Å, 3 Pt at 2.83 Å
Zr ×3 at 0.0000 0.7564 0.0000; neighbours 3 Ir at 2.81–2.93 Å, 2 Pt at 2.98 Å, 10 Zr at 3.35–3.42 Å
Zr ×3 at 0.0000 0.2449 0.5000; neighbours 3 Pt at 2.83–2.89 Å, 2 Ir at 2.97 Å, 10 Zr at 3.35–3.44 Å
Ir ×3 at 0.0000 0.3958 0.0000; neighbours 9 Zr at 2.81–2.97 Å, 2 Pt at 3.17 Å
Pt ×3 at 0.0000 0.6013 0.5000; neighbours 9 Zr at 2.83–2.98 Å, 2 Ir at 3.17 Å
Volume 308.0 Å³ per formula unit, formation energy -0.791 eV/atom

---

### Pu5Ir4
Space group Pnma (No. 62), 36 atoms in the conventional cell
Cell: a = 7.215 Å, b = 14.371 Å, c = 7.464 Å
Pu ×4 at 0.1769 0.2500 0.0094; neighbours 6 Ir at 2.75–3.15 Å, 8 Pu at 3.30–3.49 Å
Pu ×8 at 0.3450 0.3782 0.6682; neighbours 6 Ir at 2.76–2.98 Å, 10 Pu at 3.30–3.99 Å
Pu ×8 at 0.5006 0.4076 0.1780; neighbours 7 Ir at 2.90–3.18 Å, 11 Pu at 3.47–4.53 Å
Ir ×4 at 0.5436 0.2500 0.8917; neighbours 1 Ir at 2.69 Å, 8 Pu at 2.79–3.15 Å
Ir ×4 at 0.3090 0.2500 0.3554; neighbours 1 Ir at 2.69 Å, 8 Pu at 2.75–3.18 Å
Ir ×8 at 0.3160 0.5376 0.4632; neighbours 8 Pu at 2.76–3.13 Å, 1 Ir at 2.92 Å
Volume 193.5 Å³ per formula unit, formation energy -0.567 eV/atom

---

### Pu5Ir3
Space group I4/mcm (No. 140), 32 atoms in the conventional cell
Cell: a = 10.997 Å, c = 5.711 Å
Pu ×4 at 0.0000 0.5000 0.7500; neighbours 10 Pu at 2.86–3.54 Å, 4 Ir at 2.86 Å
Pu ×16 at 0.2819 0.5847 0.0000; neighbours 6 Ir at 2.88–3.26 Å, 9 Pu at 3.07–3.64 Å
Ir ×4 at 0.5000 0.5000 0.7500; neighbours 2 Ir at 2.86 Å, 8 Pu at 2.94 Å
Ir ×8 at 0.8403 0.6597 0.0000; neighbours 10 Pu at 2.86–3.26 Å
Volume 172.6 Å³ per formula unit, formation energy -0.550 eV/atom

---

### PuIr2
Space group Fd-3m (No. 227), 24 atoms in the conventional cell, origin choice 2
Cell: a = 7.509 Å
Pu ×8 at 0.6250 0.6250 0.1250; neighbours 12 Ir at 3.11 Å, 4 Pu at 3.25 Å
Ir ×16 at 0.7500 0.5000 0.7500; neighbours 6 Ir at 2.65 Å, 6 Pu at 3.11 Å
Volume 52.9 Å³ per formula unit, formation energy -0.661 eV/atom

---

### Pu4Ir
Space group Fd-3m (No. 227), 40 atoms in the conventional cell, origin choice 2
Cell: a = 10.516 Å
Pu ×32 at 0.7673 0.2673 0.7673; neighbours 1 Ir at 2.59 Å, 12 Pu at 3.20–4.23 Å
Ir ×8 at 0.8750 0.3750 0.3750; neighbours 4 Pu at 2.59 Å
Volume 145.4 Å³ per formula unit, formation energy 0.285 eV/atom

---

### PuIr2Si2
Space group P4/nmm (No. 129), 10 atoms in the conventional cell, origin choice 2
Cell: a = 4.103 Å, c = 9.803 Å
Pu ×2 at 0.2500 0.2500 0.7446; neighbours 9 Ir at 3.12–3.65 Å, 8 Si at 3.15 Å, 4 Pu at 4.10 Å
Si ×2 at 0.2500 0.2500 0.1311; neighbours 5 Ir at 2.37–2.42 Å, 4 Pu at 3.15 Å
Si ×2 at 0.2500 0.7500 0.5000; neighbours 4 Ir at 2.40 Å, 4 Pu at 3.16 Å
Ir ×2 at 0.2500 0.2500 0.3725; neighbours 5 Si at 2.37–2.40 Å, 5 Pu at 3.12–3.65 Å
Ir ×2 at 0.2500 0.7500 0.0000; neighbours 4 Si at 2.42 Å, 4 Ir at 2.90 Å, 4 Pu at 3.24 Å
Volume 82.5 Å³ per formula unit, formation energy -0.931 eV/atom

---

### Rb3Ir
Space group Fm-3m (No. 225), 16 atoms in the conventional cell
Cell: a = 8.100 Å
Rb ×8 at 0.2500 0.7500 0.7500; neighbours 10 Rb at 3.51–4.05 Å, 4 Ir at 3.51 Å
Rb ×4 at 0.5000 0.0000 0.5000; neighbours 8 Rb at 3.51 Å, 6 Ir at 4.05 Å
Ir ×4 at 0.5000 0.5000 0.5000; neighbours 14 Rb at 3.51–4.05 Å
Volume 132.9 Å³ per formula unit, formation energy 0.861 eV/atom

---

### Rb3Ir
Space group P6_3/mmc (No. 194), 8 atoms in the conventional cell
Cell: a = 8.056 Å, c = 5.580 Å
Rb ×6 at 0.1882 0.3765 0.2500; neighbours 4 Ir at 3.45–4.04 Å, 12 Rb at 3.51–5.19 Å
Ir ×2 at 0.3333 0.6667 0.7500; neighbours 12 Rb at 3.45–4.04 Å
Volume 156.8 Å³ per formula unit, formation energy 0.871 eV/atom